# Relaxed crystal structures (computed, machine-learned potential, ±0.7 kcal/mol per atom)

LiFeP2O7
Space group P1 (No. 1), 22 atoms in the conventional cell
Cell: a = 4.871 Å, b = 7.815 Å, c = 8.598 Å, α = 114.01 °, β = 90.21 °, γ = 106.42 °
Li ×1; neighbours 4 O at 1.83–2.23 Å
Li ×1; neighbours 4 O at 1.81–2.08 Å
Fe ×1; neighbours 5 O at 1.90–2.07 Å
Fe ×1; neighbours 5 O at 1.87–2.04 Å
P ×1; neighbours 4 O at 1.46–1.67 Å
P ×1; neighbours 4 O at 1.47–1.67 Å
P ×1; neighbours 4 O at 1.46–1.70 Å
P ×1; neighbours 4 O at 1.46–1.68 Å
O ×1; neighbours 1 P at 1.52 Å, 1 Fe at 1.91 Å
O ×1; neighbours 2 P at 1.67–1.70 Å, 1 Fe at 2.04 Å
O ×1; neighbours 1 P at 1.47 Å, 1 Li at 1.86 Å
O ×1; neighbours 1 P at 1.52 Å, 1 Fe at 1.90 Å
O ×1; neighbours 1 P at 1.46 Å, 1 Li at 1.83 Å
O ×1; neighbours 1 P at 1.46 Å, 1 Li at 1.87 Å
O ×1; neighbours 1 P at 1.52 Å, 1 Fe at 1.90 Å
O ×1; neighbours 1 P at 1.53 Å, 1 Fe at 2.00 Å, 1 Li at 2.07 Å
O ×1; neighbours 1 P at 1.52 Å, 1 Fe at 1.87 Å
O ×1; neighbours 2 P at 1.67 Å, 1 Fe at 2.07 Å
O ×1; neighbours 1 P at 1.53 Å, 1 Fe at 1.98 Å, 1 Li at 2.23 Å
O ×1; neighbours 1 P at 1.53 Å, 1 Fe at 1.96 Å, 1 Li at 2.07 Å
O ×1; neighbours 1 P at 1.53 Å, 1 Fe at 1.94 Å, 1 Li at 2.08 Å
O ×1; neighbours 1 P at 1.46 Å, 1 Li at 1.81 Å
Volume 142.1 Å³ per formula unit, formation energy -581 kcal/mol

---

LiFeP3O9
Space group P-1 (No. 2), 28 atoms in the conventional cell
Cell: a = 6.436 Å, b = 6.920 Å, c = 7.322 Å, α = 75.51 °, β = 87.00 °, γ = 89.58 °
Li ×2; neighbours 4 O at 1.87–2.27 Å
Fe ×2; neighbours 6 O at 1.98–2.21 Å
P ×2; neighbours 4 O at 1.48–1.60 Å
P ×2; neighbours 4 O at 1.46–1.60 Å
P ×2; neighbours 4 O at 1.47–1.58 Å
O ×2; neighbours 1 P at 1.49 Å, 1 Li at 2.01 Å, 1 Fe at 2.11 Å
O ×2; neighbours 1 P at 1.48 Å, 1 Fe at 2.11 Å
O ×2; neighbours 1 P at 1.51 Å, 2 Li at 2.19–2.27 Å, 1 Fe at 2.21 Å
O ×2; neighbours 1 P at 1.51 Å, 2 Fe at 2.10–2.21 Å
O ×2; neighbours 2 P at 1.57–1.60 Å
O ×2; neighbours 2 P at 1.58–1.60 Å
O ×2; neighbours 2 P at 1.57–1.60 Å
O ×2; neighbours 1 P at 1.47 Å, 1 Fe at 1.98 Å
O ×2; neighbours 1 P at 1.46 Å, 1 Li at 1.87 Å
Volume 157.6 Å³ per formula unit, formation energy -772 kcal/mol

---

Li3FeP2O8
Space group C2/m (No. 12), 28 atoms in the conventional cell
Cell: a = 8.075 Å, b = 5.353 Å, c = 6.130 Å, β = 90.54 °
Li ×4 at 0.6732 0.5000 0.7283; neighbours 4 O at 1.89–2.08 Å
Li ×2 at 0.0000 0.5000 0.5000; neighbours 6 O at 2.01–2.21 Å
Fe ×2 at 0.0000 0.5000 0.0000; neighbours 6 O at 1.97–2.04 Å
P ×4 at 0.3508 0.5000 0.7617; neighbours 4 O at 1.49–1.56 Å
O ×4 at 0.7576 0.5000 0.0333; neighbours 1 P at 1.54 Å, 1 Fe at 1.97 Å, 1 Li at 1.98 Å
O ×4 at 0.7543 0.5000 0.4404; neighbours 1 P at 1.49 Å, 2 Li at 1.89–2.01 Å
O ×8 at 0.0313 0.7693 0.2313; neighbours 1 P at 1.56 Å, 1 Fe at 2.04 Å, 2 Li at 2.08–2.21 Å
Volume 132.5 Å³ per formula unit, formation energy -802 kcal/mol

Li4Fe3P4O15
Space group Pna2_1 (No. 33), 104 atoms in the conventional cell
Cell: a = 16.922 Å, b = 10.491 Å, c = 6.389 Å
Li ×4 at 0.5009 0.4652 0.3286; neighbours 5 O at 2.04–2.17 Å
Li ×4 at 0.9140 0.3173 0.4661; neighbours 4 O at 1.97–2.26 Å
Li ×4 at 0.2832 0.7959 0.8739; neighbours 5 O at 1.97–2.44 Å
Li ×4 at 0.9717 0.5479 0.7345; neighbours 4 O at 2.06–2.14 Å
Fe ×4 at 0.1594 0.5169 0.5999; neighbours 6 O at 2.03–2.46 Å
Fe ×4 at 0.6369 0.4768 0.5677; neighbours 6 O at 1.98–2.31 Å
Fe ×4 at 0.2380 0.7649 0.3139; neighbours 6 O at 2.03–2.32 Å
P ×4 at 0.0535 0.7576 0.4764; neighbours 4 O at 1.51–1.61 Å
P ×4 at 0.0557 0.2877 0.6493; neighbours 4 O at 1.51–1.61 Å
P ×4 at 0.8022 0.5015 0.5899; neighbours 4 O at 1.51–1.55 Å
P ×4 at 0.1717 0.0227 0.0641; neighbours 4 O at 1.52–1.57 Å
O ×4 at 0.9586 0.1068 0.0507; neighbours 1 P at 1.51 Å, 2 Li at 2.06–2.17 Å, 1 Fe at 2.12 Å
O ×4 at 0.1176 0.0262 0.8743; neighbours 1 P at 1.52 Å, 1 Fe at 1.99 Å, 1 Li at 2.12 Å
O ×4 at 0.6502 0.0371 0.2857; neighbours 1 P at 1.53 Å, 1 Fe at 2.09 Å, 2 Li at 2.09–2.16 Å
O ×4 at 0.9870 0.5987 0.0512; neighbours 1 P at 1.53 Å, 3 Li at 1.97–2.11 Å
O ×4 at 0.2170 0.8951 0.0690; neighbours 1 P at 1.54 Å, 1 Li at 1.97 Å, 2 Fe at 2.11–2.46 Å
O ×4 at 0.8882 0.2590 0.7993; neighbours 1 P at 1.51 Å, 1 Fe at 2.15 Å, 1 Li at 2.26 Å
O ×4 at 0.0704 0.6663 0.6569; neighbours 1 P at 1.53 Å, 2 Li at 2.00–2.14 Å, 1 Fe at 2.20 Å
O ×4 at 0.5313 0.2102 0.8925; neighbours 2 P at 1.61 Å
O ×4 at 0.8558 0.6884 0.1463; neighbours 1 P at 1.52 Å, 1 Li at 2.14 Å, 2 Fe at 2.19–2.32 Å
O ×4 at 0.7595 0.1081 0.0538; neighbours 1 P at 1.55 Å, 2 Fe at 2.03–2.23 Å, 1 Li at 2.39 Å
O ×4 at 0.6399 0.9810 0.9130; neighbours 1 P at 1.51 Å, 1 Li at 1.97 Å, 1 Fe at 2.03 Å
O ×4 at 0.9689 0.8382 0.0568; neighbours 1 P at 1.51 Å, 1 Li at 2.04 Å, 1 Fe at 2.31 Å
O ×4 at 0.7505 0.3803 0.6068; neighbours 1 P at 1.55 Å, 2 Fe at 2.03–2.19 Å, 1 Li at 2.44 Å
O ×4 at 0.2613 0.6260 0.5536; neighbours 1 P at 1.57 Å, 2 Fe at 2.09–2.15 Å
O ×4 at 0.8764 0.9544 0.7613; neighbours 1 P at 1.52 Å, 1 Fe at 1.98 Å, 1 Li at 2.12 Å
Volume 283.5 Å³ per formula unit, formation energy -1424 kcal/mol

LiFePO4
Space group P2_1/c (No. 14), 28 atoms in the conventional cell
Cell: a = 4.970 Å, b = 9.945 Å, c = 8.417 Å, β = 125.88 °
Li ×4 at 0.2070 0.1588 0.0036; neighbours 4 O at 1.92–2.02 Å
Fe ×4 at 0.7121 0.3508 0.0029; neighbours 4 O at 1.99–2.03 Å
P ×4 at 0.9434 0.4067 0.7465; neighbours 4 O at 1.53–1.54 Å
O ×4 at 0.3614 0.6236 0.2543; neighbours 1 P at 1.54 Å, 1 Li at 1.94 Å, 1 Fe at 1.99 Å
O ×4 at 0.1044 0.8384 0.9311; neighbours 1 P at 1.53 Å, 1 Li at 1.92 Å, 1 Fe at 2.02 Å
O ×4 at 0.7490 0.8501 0.5604; neighbours 1 P at 1.54 Å, 1 Li at 2.02 Å, 1 Fe at 2.03 Å
O ×4 at 0.0098 0.0587 0.7608; neighbours 1 P at 1.54 Å, 1 Li at 1.94 Å, 1 Fe at 1.99 Å
Volume 84.3 Å³ per formula unit, formation energy -379 kcal/mol

LiFeP2O7
Space group P2_1/c (No. 14), 44 atoms in the conventional cell
Cell: a = 5.011 Å, b = 8.101 Å, c = 14.474 Å, β = 94.37 °
Li ×4 at 0.7196 0.9763 0.8879; neighbours 4 O at 1.80–2.04 Å
Fe ×4 at 0.3389 0.7112 0.2099; neighbours 5 O at 1.91–2.00 Å
P ×4 at 0.7862 0.7207 0.5764; neighbours 4 O at 1.47–1.63 Å
P ×4 at 0.1646 0.5040 0.8166; neighbours 4 O at 1.52–1.59 Å
O ×4 at 0.1352 0.5122 0.2049; neighbours 1 P at 1.52 Å, 1 Fe at 1.91 Å
O ×4 at 0.6744 0.9078 0.7520; neighbours 1 P at 1.54 Å, 1 Fe at 1.99 Å, 1 Li at 2.04 Å
O ×4 at 0.4537 0.3401 0.3730; neighbours 1 P at 1.54 Å, 1 Fe at 1.95 Å, 1 Li at 2.00 Å
O ×4 at 0.9542 0.1748 0.8670; neighbours 1 P at 1.53 Å, 1 Fe at 2.00 Å, 1 Li at 2.03 Å
O ×4 at 0.7426 0.1821 0.6783; neighbours 1 P at 1.52 Å, 1 Fe at 1.91 Å
O ×4 at 0.2240 0.1766 0.0221; neighbours 1 P at 1.47 Å, 1 Li at 1.80 Å
O ×4 at 0.7651 0.9214 0.5851; neighbours 2 P at 1.59–1.63 Å
Volume 146.5 Å³ per formula unit, formation energy -593 kcal/mol

LiFePO4
Space group P2_1/c (No. 14), 56 atoms in the conventional cell
Cell: a = 6.074 Å, b = 9.200 Å, c = 10.228 Å, β = 95.74 °
Li ×4 at 0.1255 0.0589 0.3429; neighbours 4 O at 1.86–2.11 Å
Li ×4 at 0.3741 0.5625 0.6028; neighbours 5 O at 1.90–2.43 Å
Fe ×4 at 0.1273 0.6813 0.3742; neighbours 6 O at 2.08–2.29 Å
Fe ×4 at 0.3708 0.3314 0.1217; neighbours 6 O at 2.14–2.20 Å
P ×4 at 0.1230 0.3721 0.3769; neighbours 4 O at 1.53–1.55 Å
P ×4 at 0.3743 0.6307 0.1285; neighbours 4 O at 1.53–1.55 Å
O ×4 at 0.1085 0.2273 0.9978; neighbours 1 P at 1.55 Å, 2 Fe at 2.08–2.16 Å
O ×4 at 0.0779 0.9721 0.1508; neighbours 1 P at 1.53 Å, 2 Li at 1.94–2.11 Å, 1 Fe at 2.29 Å
O ×4 at 0.1414 0.2679 0.2590; neighbours 1 P at 1.55 Å, 1 Li at 2.11 Å, 2 Fe at 2.16 Å
O ×4 at 0.1718 0.5315 0.1139; neighbours 1 P at 1.53 Å, 1 Li at 1.92 Å, 1 Fe at 2.20 Å
O ×4 at 0.3201 0.4757 0.4014; neighbours 1 P at 1.53 Å, 2 Li at 1.90–2.20 Å, 1 Fe at 2.23 Å
O ×4 at 0.3740 0.7302 0.2504; neighbours 1 P at 1.55 Å, 2 Fe at 2.10–2.14 Å, 1 Li at 2.43 Å
O ×4 at 0.3834 0.7340 0.0093; neighbours 1 P at 1.55 Å, 1 Li at 2.11 Å, 2 Fe at 2.12–2.19 Å
O ×4 at 0.4295 0.0259 0.3604; neighbours 1 P at 1.53 Å, 1 Li at 1.86 Å, 1 Fe at 2.16 Å
Volume 71.1 Å³ per formula unit, formation energy -375 kcal/mol

LiFePO4
Space group P2_12_12_1 (No. 19), 28 atoms in the conventional cell
Cell: a = 4.842 Å, b = 7.275 Å, c = 9.060 Å
Li ×4 at 0.9184 0.6331 0.0153; neighbours 4 O at 1.94–1.98 Å
Fe ×4 at 0.3365 0.2706 0.1265; neighbours 5 O at 2.00–2.31 Å
P ×4 at 0.8698 0.0042 0.1649; neighbours 4 O at 1.53–1.56 Å
O ×4 at 0.7202 0.1738 0.0974; neighbours 1 P at 1.56 Å, 2 Fe at 2.00–2.14 Å
O ×4 at 0.7251 0.8232 0.1246; neighbours 1 P at 1.54 Å, 2 Li at 1.94–1.98 Å, 1 Fe at 2.31 Å
O ×4 at 0.1662 0.0128 0.1072; neighbours 1 P at 1.53 Å, 1 Li at 1.96 Å, 1 Fe at 2.06 Å
O ×4 at 0.1454 0.5127 0.1660; neighbours 1 P at 1.53 Å, 1 Li at 1.96 Å, 1 Fe at 2.02 Å
Volume 79.8 Å³ per formula unit, formation energy -377 kcal/mol